## Relaxed crystal structure (calculated, ±0.05 eV per atom)

BePt2In
Space group Immm (No. 71), 8 atoms in the conventional cell
Cell: a = 3.528 Å, b = 4.466 Å, c = 7.398 Å
Be ×2 at 0.5000 0.5000 0.0000; neighbours 4 Pt at 2.32 Å, 4 In at 2.85 Å
In ×2 at 0.5000 0.5000 0.5000; neighbours 8 Pt at 2.69–2.81 Å, 4 Be at 2.85 Å, 2 In at 3.53 Å
Pt ×4 at 0.5000 0.0000 0.7040; neighbours 2 Be at 2.32 Å, 4 In at 2.69–2.81 Å, 5 Pt at 2.93–3.02 Å
Volume 58.3 Å³ per formula unit, formation energy −1.95 eV per formula unit